## Crystal structures (calculated, from a machine-learned potential, ±0.05 eV per atom)

GaAs
Space group P6_3mc (No. 186), 4 atoms in the conventional cell
Cell: a = 3.981 Å, c = 6.567 Å
Ga ×2 at 0.3333 0.6667 0.0001
As ×2 at 0.3333 0.6667 0.3739
Volume 45.1 Å³ per formula unit, formation energy -0.90 eV per formula unit
Same arrangement of atoms: ZnTe, CuCl, AgH, HgN

GaAs
Space group P1 (No. 1), 16 atoms in the conventional cell
Cell: a = 6.805 Å, b = 7.791 Å, c = 7.983 Å, α = 67.10 °, β = 86.31 °, γ = 67.09 °
Ga ×1 at 0.6726 0.4269 0.1819
Ga ×1 at 0.6970 0.9092 0.5247
Ga ×1 at 0.7007 0.9506 0.0021
Ga ×1 at 0.6344 0.4199 0.4972
Ga ×1 at 0.1776 0.9357 0.2908
Ga ×1 at 0.1642 0.4389 0.8511
Ga ×1 at 0.1492 0.4323 0.3438
Ga ×1 at 0.2011 0.9422 0.7724
As ×1 at 0.7973 0.0642 0.2213
As ×1 at 0.7548 0.5522 0.6927
As ×1 at 0.9332 0.5849 0.0648
As ×1 at 0.8112 0.0588 0.7008
As ×1 at 0.2461 0.5791 0.5148
As ×1 at 0.3090 0.0563 0.9859
As ×1 at 0.3054 0.0726 0.4683
As ×1 at 0.4461 0.5762 0.8874
Volume 44.6 Å³ per formula unit, formation energy -0.51 eV per formula unit

## Crystal structures (±0.05 eV/atom)

### GaAs
Space group Pa-3 (No. 205), 16 atoms in the conventional cell
Cell: a = 6.926 Å
Ga ×8 at 0.3424 0.3424 0.3424; neighbours 4 As at 2.41–2.50 Å
As ×8 at 0.1413 0.1413 0.1413; neighbours 4 Ga at 2.41–2.50 Å
Volume 41.5 Å³ per formula unit, formation energy -0.317 eV/atom

### GaAs
Space group P1 (No. 1), 100 atoms in the conventional cell
Cell: a = 12.264 Å, b = 12.801 Å, c = 14.593 Å, α = 89.25 °, β = 85.74 °, γ = 81.98 °
Ga: neighbours 0 to 4 As at 2.38–2.84 Å, 0 to 6 Ga at 2.44–3.05 Å
As: neighbours 0 to 3 As at 2.40–2.82 Å, 0 to 5 Ga at 2.38–2.84 Å
Volume 45.3 Å³ per formula unit, formation energy 0.018 eV/atom

### GaAs
Space group F-43m (No. 216), 8 atoms in the conventional cell
Cell: a = 5.649 Å
Ga ×4 at 0.0000 0.5000 0.0000; neighbours 4 As at 2.45 Å
As ×4 at 0.2500 0.7500 0.7500; neighbours 4 Ga at 2.45 Å
Volume 45.1 Å³ per formula unit, formation energy -0.462 eV/atom

### GaAs
Space group P1 (No. 1), 100 atoms in the conventional cell
Cell: a = 11.264 Å, b = 13.963 Å, c = 14.620 Å, α = 86.39 °, β = 84.24 °, γ = 88.54 °
Ga: neighbours 1 to 4 As at 2.36–2.97 Å, 0 to 4 Ga at 2.42–3.04 Å
As: neighbours 0 to 3 As at 2.42–2.53 Å, 0 to 5 Ga at 2.36–2.97 Å
Volume 45.7 Å³ per formula unit, formation energy -0.041 eV/atom

### KGaH7As3O13
Space group Pc (No. 7), 50 atoms in the conventional cell
Cell: a = 4.632 Å, b = 8.627 Å, c = 14.122 Å, β = 104.17 °
K ×2 at 0.6275 0.9948 0.4877; neighbours 9 O at 2.70–3.49 Å
Ga ×2 at 0.4987 0.7745 0.2487; neighbours 6 O at 1.94–1.99 Å
As ×2 at 0.1035 0.6515 0.3957; neighbours 4 O at 1.66–1.73 Å
As ×2 at 0.8969 0.3450 0.6038; neighbours 4 O at 1.66–1.71 Å
As ×2 at 0.0037 0.0312 0.2510; neighbours 4 O at 1.66–1.72 Å
H ×2 at 0.9394 0.6823 0.5322; neighbours 1 O at 0.98 Å
H ×2 at 0.0729 0.3376 0.4690; neighbours 1 O at 1.00 Å
H ×2 at 0.6377 0.4179 0.2920; neighbours 1 O at 0.98 Å
H ×2 at 0.3566 0.5873 0.7125; neighbours 1 O at 0.98 Å
H ×2 at 0.6857 0.2283 0.1927; neighbours 1 O at 0.99 Å
H ×2 at 0.3251 0.7762 0.8135; neighbours 1 O at 0.99 Å
H ×2 at 0.5437 0.5078 0.5185; neighbours 1 O at 1.02 Å
O ×2 at 0.0294 0.7527 0.4932; neighbours 1 H at 0.98 Å, 1 As at 1.73 Å, 2 K at 2.79–3.49 Å
O ×2 at 0.9553 0.2641 0.4994; neighbours 1 H at 1.00 Å, 1 As at 1.71 Å, 1 K at 2.76 Å
O ×2 at 0.5002 0.3426 0.2532; neighbours 2 H at 0.98 Å
O ×2 at 0.8090 0.1565 0.1642; neighbours 1 H at 0.99 Å, 1 As at 1.72 Å, 1 K at 2.76 Å
O ×2 at 0.2154 0.8560 0.8416; neighbours 1 H at 0.99 Å, 1 As at 1.71 Å, 1 K at 2.76 Å
O ×2 at 0.7875 0.6153 0.3106; neighbours 1 As at 1.68 Å, 1 Ga at 1.97 Å
O ×2 at 0.2120 0.3886 0.6850; neighbours 1 As at 1.66 Å, 1 Ga at 1.99 Å
O ×2 at 0.3371 0.7770 0.3633; neighbours 1 As at 1.67 Å, 1 Ga at 1.94 Å, 1 K at 2.70 Å
O ×2 at 0.6531 0.2225 0.6313; neighbours 1 As at 1.66 Å, 1 Ga at 1.96 Å, 1 K at 2.80 Å
O ×2 at 0.7780 0.9401 0.3076; neighbours 1 As at 1.66 Å, 1 Ga at 1.97 Å, 1 K at 2.84 Å
O ×2 at 0.2066 0.0656 0.6887; neighbours 1 As at 1.66 Å, 1 Ga at 1.97 Å, 1 K at 3.45 Å
O ×2 at 0.2608 0.4841 0.4379; neighbours 1 As at 1.66 Å
O ×2 at 0.7372 0.5223 0.5715; neighbours 1 H at 1.02 Å, 1 As at 1.71 Å
Volume 273.6 Å³ per formula unit, formation energy -1.489 eV/atom

### InGaAs2
Space group R3m (No. 160), 12 atoms in the conventional cell
Cell: a = 4.137 Å, c = 20.325 Å
In ×3 at 0.0000 0.0000 0.6245; neighbours 4 As at 2.57–2.62 Å
Ga ×3 at 0.6667 0.3333 0.4582; neighbours 4 As at 2.44–2.51 Å
As ×3 at 0.6667 0.3333 0.3382; neighbours 1 Ga at 2.44 Å, 3 In at 2.57 Å
As ×3 at 0.0000 0.0000 0.4957; neighbours 3 Ga at 2.51 Å, 1 In at 2.62 Å
Volume 100.4 Å³ per formula unit, formation energy -0.370 eV/atom

### InGaAs2
Space group P-4m2 (No. 115), 4 atoms in the conventional cell
Cell: a = 4.127 Å, c = 5.874 Å
In ×1 at 0.0000 0.0000 0.5000; neighbours 4 As at 2.60 Å
Ga ×1 at 0.5000 0.5000 0.0000; neighbours 4 As at 2.47 Å
As ×2 at 0.5000 0.0000 0.7684; neighbours 2 Ga at 2.47 Å, 2 In at 2.60 Å
Volume 100.0 Å³ per formula unit, formation energy -0.379 eV/atom

### InGa5As4
Space group R3m (No. 160), 30 atoms in the conventional cell
Cell: a = 3.962 Å, c = 52.038 Å
In ×3 at 0.3333 0.6667 0.0220; neighbours 4 Ga at 2.64–2.79 Å
Ga ×3 at 0.6667 0.3333 0.3247; neighbours 1 As at 2.43 Å, 3 In at 2.79 Å
Ga ×3 at 0.3333 0.6667 0.2617; neighbours 4 As at 2.44 Å
Ga ×3 at 0.0000 0.0000 0.1988; neighbours 4 As at 2.43 Å
Ga ×3 at 0.6667 0.3333 0.1360; neighbours 4 As at 2.43 Å
Ga ×3 at 0.3333 0.6667 0.0726; neighbours 3 As at 2.44 Å, 1 In at 2.64 Å
As ×3 at 0.6667 0.3333 0.2781; neighbours 4 Ga at 2.43 Å
As ×3 at 0.3333 0.6667 0.2149; neighbours 4 Ga at 2.44 Å
As ×3 at 0.0000 0.0000 0.1520; neighbours 4 Ga at 2.43 Å
As ×3 at 0.6667 0.3333 0.0892; neighbours 4 Ga at 2.43 Å
Volume 235.8 Å³ per formula unit, formation energy -0.297 eV/atom